Mixtures of solids and their lowest-energy products at 0 K (computed)

Lu2Te3 + Ga: no products of lower energy found
TbBr3 + NbBr5: no products of lower energy found
Sr3N2 + 2 AlN → Sr3Al2N4   -102 ± 30 kJ/mol
NaBr + Nb: no products of lower energy found
2 PmBr3 + Sc → 2 PmBr2 + ScBr2   -59 ± 17 kJ/mol
4 ReF7 + 7 Th → 4 Re + 7 ThF4   -8854 ± 70 kJ/mol
CdF2 + InF3: no products of lower energy found
NiBr2 + RbBr → RbNiBr3   -8 ± 4 kJ/mol
CrN + Al → Cr + AlN   -198 ± 20 kJ/mol
Pm2Se3 + In: no products of lower energy found

EuSe + Th: no products of lower energy found
Nb2O5 + SnO2: no products of lower energy found
WTe2 + PbTe: no products of lower energy found
2 CCl3 + 3 Hg → 2 C + 3 HgCl2   -469 ± 20 kJ/mol
EuF2 + Re: no products of lower energy found
Nd2Te3 + Dy → DyTe + 2 NdTe   -126 ± 20 kJ/mol
NaBr + Ce: no products of lower energy found
Tb2S3 + Tm → 2 TbS + TmS   -166 ± 20 kJ/mol
PtS + Ag2S: no products of lower energy found
NaF + XeF4: no products of lower energy found

EuTe + As2Te3: no products of lower energy found
BeBr2 + YbBr3: no products of lower energy found
UN2 + 2 Li ⟶ Li2UN2   -1.10 ± 0.4 eV
PCl5 + CoCl2: no products of lower energy found

9 P2O5 + 11 Rh ⟶ 3 Rh2P + 5 RhP3O9   -127 ± 80 kJ/mol
UF6 + MgF2: no products of lower energy found

MnBr2 + BeBr2: no products of lower energy found
HfSe2 + Ag: no products of lower energy found
MgBr2 + AgBr: no products of lower energy found
FeCl2 + Cu: no products of lower energy found
WBr6 + ScBr3: no products of lower energy found
Sb2S3 + 3 Mg ⟶ 2 Sb + 3 MgS   -206 ± 6 kcal/mol
FeBr3 + BBr3: no products of lower energy found
Nb2O5 + 2 Np ⟶ Nb + NbO + 2 NpO2   -152 ± 4 kcal/mol

Pr2S3 + 3 Ba = 2 Pr + 3 BaS   −2.59 ± 0.3 eV
3 WCl6 + 2 Ru = 2 RuCl3 + 3 WCl4   −0.78 ± 0.5 eV
2 AuF3 + U = 2 Au + UF6   −15.49 ± 0.18 eV
WO3 + HfO2: no products of lower energy found